Polymorphs of Zn2P2O7 (computed, ±1.7 kcal/mol)

1) C2/m, 116.9 Å³ per formula unit, relative energy 1.6 kcal/mol; a = 6.516 Å, b = 8.250 Å, c = 4.491 Å, β = 104.4 °
   Zn: 6 O at 2.02–2.29 Å
   P: 4 O at 1.52–1.57 Å
   O: 1 to 2 P at 1.52–1.57 Å, 0 to 2 Zn at 2.02–2.29 Å

2) Pbcm, 134.2 Å³ per formula unit, relative energy 0.0 kcal/mol; a = 4.933 Å, b = 13.267 Å, c = 16.408 Å
   Zn: 5 O at 1.90–2.20 Å
   P: 4 O at 1.50–1.62 Å
   O: 1 to 2 P at 1.50–1.62 Å, 0 to 2 Zn at 1.90–2.20 Å

3) C2/c, 120.3 Å³ per formula unit, relative energy 0.0 kcal/mol; a = 19.567 Å, b = 8.249 Å, c = 9.088 Å, β = 100.1 °
   Zn: 5 to 6 O at 1.94–2.16 Å
   P: 4 O at 1.49–1.60 Å
   O: 1 to 2 P at 1.49–1.60 Å, 0 to 2 Zn at 1.94–2.16 Å

Polymorphs of Zn2Sb3O8 (±8 kJ/mol)

1) P1, 176.8 Å³ per formula unit, relative energy 139.0 kJ/mol; a = 5.396 Å, b = 6.135 Å, c = 6.218 Å, α = 70.2 °, β = 70.5 °, γ = 70.5 °
   Zn: 4 O at 1.94–2.09 Å
   Sb: 4 to 6 O at 1.94–2.24 Å
   O: 1 to 2 Sb at 1.94–2.24 Å, 1 Zn at 1.94–2.09 Å

2) P1, 184.8 Å³ per formula unit, relative energy 0.0 kJ/mol; a = 6.159 Å, b = 6.261 Å, c = 10.543 Å, α = 94.8 °, β = 97.3 °, γ = 112.2 °
   Zn: 3 to 5 O at 1.88–2.28 Å
   Sb: 3 to 6 O at 1.93–2.25 Å
   O: 1 to 2 Sb at 1.93–2.25 Å, 0 to 2 Zn at 1.88–2.28 Å

Polymorphs of Zn2SeCl2O3 (±1.2 kcal/mol)

1) P2_1/c, 146.3 Å³ per formula unit, energy above the lowest 0.2 kcal/mol; a = 7.608 Å, b = 10.226 Å, c = 7.631 Å, β = 99.7 °
   Zn (0.770, 0.987, 0.106): 2 O at 1.98–2.02 Å, 2 Cl at 2.22 Å
   Zn (0.087, 0.721, 0.127): 4 O at 2.00–2.14 Å, 2 Cl at 2.43–2.71 Å
   Se (0.812, 0.033, 0.686): 3 O at 1.70 Å
   Cl (0.775, 0.723, 0.534): 2 Zn at 2.22–2.43 Å
   Cl (0.402, 0.600, 0.239): 2 Zn at 2.22–2.71 Å
   O (0.013, 0.954, 0.721): 1 Se at 1.71 Å, 2 Zn at 2.02–2.05 Å
   O (0.876, 0.318, 0.122): 1 Se at 1.70 Å, 2 Zn at 2.00–2.14 Å
   O (0.195, 0.911, 0.105): 1 Se at 1.70 Å, 2 Zn at 1.98–2.12 Å
2) Pccn, 145.8 Å³ per formula unit, energy above the lowest 0.0 kcal/mol; a = 10.200 Å, b = 15.088 Å, c = 7.580 Å
   Zn (0.726, 0.027, 0.900): 4 O at 1.99–2.14 Å, 1 Cl at 2.38 Å
   Zn (0.995, 0.883, 0.846): 2 O at 1.97–2.04 Å, 2 Cl at 2.20–2.26 Å
   Se (0.963, 0.091, 0.725): 3 O at 1.70 Å
   Cl (0.910, 0.295, 0.847): 1 Zn at 2.20 Å
   Cl (0.784, 0.625, 0.433): 2 Zn at 2.26–2.38 Å
   O (0.814, 0.443, 0.151): 1 Se at 1.70 Å, 2 Zn at 1.99–2.14 Å
   O (0.548, 0.494, 0.293): 1 Se at 1.71 Å, 2 Zn at 2.02–2.04 Å
   O (0.411, 0.917, 0.563): 1 Se at 1.70 Å, 2 Zn at 1.97–2.09 Å

Polymorphs of Zn2Ti3O8 (±7 meV/atom)

a) R32, 145.0 Å³ per formula unit, energy above the lowest 95 meV/atom; a = 5.959 Å, c = 14.142 Å
   Ti: 6 O at 1.84–2.05 Å
   Zn: 4 O at 1.95–1.99 Å
   O: 2 to 3 Ti at 1.84–2.05 Å, 1 Zn at 1.95–1.99 Å
b) P4_332, 146.5 Å³ per formula unit, energy above the lowest 0 meV/atom; a = 8.367 Å
   Ti: 6 O at 1.85–2.05 Å
   Zn: 4 O at 1.95 Å
   O: 2 to 3 Ti at 1.85–2.05 Å, 1 Zn at 1.95 Å
c) Cm, 143.4 Å³ per formula unit, energy above the lowest 46 meV/atom; a = 10.229 Å, b = 5.979 Å, c = 5.057 Å, β = 112.0 °
   Ti: 6 O at 1.89–2.08 Å, 0 to 1 Ti at 2.80 Å
   Zn: 4 O at 1.95–2.04 Å
   O: 2 to 3 Ti at 1.89–2.08 Å, 1 Zn at 1.95–2.04 Å

Polymorphs of Zn2TiO4 (±5 kJ/mol)

1) P4_122, 75.1 Å³ per formula unit, relative energy 0.0 kJ/mol; a = 5.988 Å, c = 8.379 Å
   Ti: 6 O at 1.89–2.04 Å
   Zn: 4 to 6 O at 1.97–2.15 Å
   O: 1 to 2 Ti at 1.89–2.04 Å, 2 to 3 Zn at 1.97–2.15 Å

2) C2, 75.2 Å³ per formula unit, relative energy 3.3 kJ/mol; a = 16.751 Å, b = 11.978 Å, c = 5.994 Å, β = 90.1 °
   Ti: 6 O at 1.88–2.07 Å
   Zn: 4 to 6 O at 1.95–2.17 Å
   O: 1 to 2 Ti at 1.88–2.07 Å, 2 to 3 Zn at 1.95–2.17 Å

3) C2, 101.6 Å³ per formula unit, relative energy 127.4 kJ/mol; a = 7.995 Å, b = 7.945 Å, c = 12.793 Å, β = 90.5 °
   Ti: 4 O at 1.71–1.94 Å
   Zn: 4 O at 1.89–2.09 Å
   O: 1 Ti at 1.71–1.94 Å, 1 to 3 Zn at 1.89–2.09 Å

4) P4_322, 75.1 Å³ per formula unit, relative energy 0.0 kJ/mol; a = 5.991 Å, c = 8.370 Å
   Ti: 6 O at 1.90–2.04 Å
   Zn: 4 to 6 O at 1.97–2.15 Å
   O: 1 to 2 Ti at 1.90–2.04 Å, 2 to 3 Zn at 1.97–2.15 Å

Polymorphs of Zn2TiWO6 (±7 meV/atom)

A) R3, 105.1 Å³ per formula unit, relative energy 0 meV/atom
   Ti: 6 O at 1.96–2.01 Å
   Zn: 3 O at 1.98 Å
   Zn: 3 O at 1.98 Å
   W: 6 O at 1.98–2.02 Å
   O: 1 Zn at 1.98 Å, 1 W at 1.98 Å, 1 Ti at 2.01 Å
   O: 1 Ti at 1.96 Å, 1 Zn at 1.98 Å, 1 W at 2.02 Å

B) P2_1/c, 102.3 Å³ per formula unit, relative energy 17 meV/atom
   Ti: 6 O at 1.95–2.02 Å
   Zn: 4 O at 2.01–2.10 Å
   W: 6 O at 1.96–2.05 Å
   O: 1 W at 1.96 Å, 1 Ti at 1.98 Å, 1 Zn at 2.03 Å
   O: 1 Ti at 1.95 Å, 1 W at 2.01 Å, 1 Zn at 2.01 Å
   O: 1 Ti at 2.02 Å, 2 Zn at 2.03–2.10 Å, 1 W at 2.05 Å